Crystal structures (calculated, ±1.2 kcal/mol per atom)

BaMgLaNbO6
Space group F-43m (No. 216), 40 atoms in the conventional cell
Cell: a = 8.001 Å
Ba ×4 at 0.2500 0.7500 0.2500; neighbours 12 O at 2.83 Å
La ×4 at 0.7500 0.7500 0.2500; neighbours 12 O at 2.83 Å
Mg ×4 at 0.0000 0.5000 0.0000; neighbours 6 O at 2.03 Å
Nb ×4 at 0.0000 0.5000 0.5000; neighbours 6 O at 1.97 Å
O ×24 at 0.0000 0.7541 0.0000; neighbours 1 Nb at 1.97 Å, 1 Mg at 2.03 Å, 2 Ba at 2.83 Å, 2 La at 2.83 Å
Volume 128.0 Å³ per formula unit, formation energy -763 kcal/mol

---

MoWTe4
Space group P-3m1 (No. 164), 12 atoms in the conventional cell
Cell: a = 3.508 Å, c = 37.531 Å
Te ×2 at 0.3333 0.6667 0.4553; neighbours 3 Mo at 2.71 Å
Te ×2 at 0.3333 0.6667 0.8273; neighbours 3 W at 2.71 Å
Te ×2 at 0.6667 0.3333 0.2691; neighbours 3 W at 2.72 Å
Te ×2 at 0.6667 0.3333 0.6410; neighbours 3 Mo at 2.71 Å
Mo ×2 at 0.3333 0.6667 0.5928; neighbours 6 Te at 2.71 Å, 6 Mo at 3.51 Å
W ×2 at 0.3333 0.6667 0.2208; neighbours 6 Te at 2.71 Å, 6 W at 3.51 Å
Volume 200.0 Å³ per formula unit, formation energy -30 kcal/mol

---

Mg6HfW
Space group Amm2 (No. 38), 16 atoms in the conventional cell
Cell: a = 4.898 Å, b = 6.042 Å, c = 11.065 Å
Hf ×2 at 0.0000 0.5000 0.1946; neighbours 2 W at 2.75 Å, 10 Mg at 2.96–3.35 Å
Mg ×4 at 0.5000 0.7455 0.0740; neighbours 8 Mg at 2.94–3.19 Å, 2 W at 2.97–3.33 Å, 2 Hf at 3.16 Å
Mg ×2 at 0.5000 0.0000 0.3267; neighbours 10 Mg at 3.00–3.19 Å, 2 W at 3.03 Å
Mg ×4 at 0.0000 0.2587 0.4269; neighbours 8 Mg at 2.92–3.24 Å, 2 Hf at 2.96–3.35 Å, 2 W at 3.15 Å
Mg ×2 at 0.0000 0.0000 0.1700; neighbours 10 Mg at 3.00–3.24 Å, 2 Hf at 3.03 Å
W ×2 at 0.5000 0.5000 0.3067; neighbours 2 Hf at 2.75 Å, 10 Mg at 2.97–3.33 Å
Volume 163.7 Å³ per formula unit, formation energy 51 kcal/mol